## Relaxed crystal structure (calculated, from a machine-learned potential, ±0.03 eV per atom)

AlPO4
Space group Pbca (No. 61), 144 atoms in the conventional cell
Cell: a = 9.682 Å, b = 18.045 Å, c = 13.919 Å
Al ×8 at 0.8337 0.7988 0.2570; neighbours 4 O at 1.72–1.74 Å
Al ×8 at 0.1548 0.6789 0.4657; neighbours 4 O at 1.72 Å
Al ×8 at 0.6260 0.5869 0.4292; neighbours 4 O at 1.72–1.74 Å
P ×8 at 0.5895 0.6978 0.2520; neighbours 4 O at 1.51–1.53 Å
P ×8 at 0.3398 0.8232 0.4649; neighbours 4 O at 1.51 Å
P ×8 at 0.8713 0.9123 0.4282; neighbours 4 O at 1.52 Å
O ×8 at 0.6703 0.7656 0.2863; neighbours 1 P at 1.53 Å, 1 Al at 1.74 Å
O ×8 at 0.5966 0.6363 0.3253; neighbours 1 P at 1.51 Å, 1 Al at 1.72 Å
O ×8 at 0.4400 0.7212 0.2373; neighbours 1 P at 1.52 Å, 1 Al at 1.74 Å
O ×8 at 0.6500 0.6690 0.1582; neighbours 1 P at 1.52 Å, 1 Al at 1.73 Å
O ×8 at 0.4891 0.8098 0.4920; neighbours 1 P at 1.51 Å, 1 Al at 1.72 Å
O ×8 at 0.2543 0.7559 0.4934; neighbours 1 P at 1.52 Å, 1 Al at 1.73 Å
O ×8 at 0.3302 0.8368 0.3573; neighbours 1 P at 1.52 Å, 1 Al at 1.73 Å
O ×8 at 0.8809 0.6330 0.8366; neighbours 1 P at 1.52 Å, 1 Al at 1.72 Å
O ×8 at 0.8753 0.5063 0.9018; neighbours 1 P at 1.52 Å, 1 Al at 1.72 Å
O ×8 at 0.7366 0.6038 0.9810; neighbours 1 P at 1.52 Å, 1 Al at 1.74 Å
O ×8 at 0.9938 0.6078 0.9913; neighbours 1 P at 1.52 Å, 1 Al at 1.73 Å
O ×8 at 0.2840 0.6096 0.0185; neighbours 1 P at 1.52 Å, 1 Al at 1.74 Å
Volume 101.3 Å³ per formula unit, formation energy -17.96 eV per formula unit

## Solid-state reactions, energies at 0 K

Al2S3 + 2 NdF3 = 2 AlF3 + Nd2S3   -39 ± 7 kcal/mol
3 Na2O + 2 AlBr3 = 6 NaBr + Al2O3   -377 ± 7 kcal/mol
2 CsF + CdCl2 = 2 CsCl + CdF2   -21 ± 1.2 kcal/mol
3 CdTe + 2 ScN = Cd3N2 + Sc2Te3   160 ± 8 kcal/mol
YI3 + NdF3 = YF3 + NdI3   1 ± 1.3 kcal/mol
MgSe + ZnO = MgO + ZnSe   -32 ± 3 kcal/mol
2 AlCl3 + Ga2Se3 = Al2Se3 + 2 GaCl3   54 ± 9 kcal/mol
6 KBr + Gd2Te3 = 3 K2Te + 2 GdBr3   110 ± 12 kcal/mol
3 Rb2Se + 2 GdBr3 = 6 RbBr + Gd2Se3   -160 ± 12 kcal/mol
2 Ag3N + Ga2S3 = 3 Ag2S + 2 GaN   -137 ± 10 kcal/mol

Al2S3 + 9 Ag2S -> 2 Ag9AlS6   -70 ± 70 kJ/mol
HfO2 + 6 CaO -> Ca6HfO8   -18 ± 20 kJ/mol
SnF4 + NiF2 -> NiSnF6   -61 ± 6 kJ/mol
ThS2 + Pr2S3 -> Pr2ThS5   -11 ± 18 kJ/mol

## Isostructural AlXPS2O12, X = Ti, Zr and Hf, Cc (No. 9)

{"compound": "AlTiPS2O12", "a (Å)": "14.336", "b (Å)": "8.260", "c (Å)": "21.445", "β (°)": "90.1", "volume per formula unit (Å³)": "211.6", "formation energy (eV per formula unit)": "-39.74"}
{"compound": "AlZrPS2O12", "a (Å)": "14.742", "b (Å)": "8.522", "c (Å)": "21.805", "β (°)": "90.1", "volume per formula unit (Å³)": "228.3", "formation energy (eV per formula unit)": "-41.56"}
{"compound": "AlHfPS2O12", "a (Å)": "14.677", "b (Å)": "8.499", "c (Å)": "21.775", "β (°)": "90.0", "volume per formula unit (Å³)": "226.4", "formation energy (eV per formula unit)": "-41.85"}

## Mixtures of solids and their lowest-energy products at 0 K

Al2S3 + Np2S5: no products of lower energy found
HoN + Lu → Ho + LuN   -0.18 ± 0.3 eV
ScN + Eu: no products of lower energy found

## Median bond lengths in relaxed crystals

{"bond": "Al–S", "neighbours": "6", "average length, median (Å)": "2.42", "average length, middle 80% (Å)": "2.40–2.44", "crystals": "61", "example": "Mg2AlMo3S8"}
{"bond": "Ga–S", "neighbours": "6", "average length, median (Å)": "2.46", "average length, middle 80% (Å)": "2.44–2.51", "crystals": "27", "example": "MgGaVS4"}
{"bond": "In–S", "neighbours": "6", "average length, median (Å)": "2.61", "average length, middle 80% (Å)": "2.58–2.67", "crystals": "161", "example": "In10SnS14"}
{"bond": "Tl–S", "neighbours": "6", "average length, median (Å)": "3.21", "average length, middle 80% (Å)": "3.11–3.32", "crystals": "61", "example": "TlYS2"}

## Relaxed crystal structures

Al2S3
Space group P1 (No. 1), 30 atoms in the conventional cell
Cell: a = 6.483 Å, b = 6.596 Å, c = 18.284 Å, α = 84.73 °, β = 87.51 °, γ = 67.47 °
Al ×1 at 0.3520 0.6367 0.2393; neighbours 4 S at 2.22–2.29 Å
Al ×1 at 0.5060 0.0120 0.7147; neighbours 5 S at 2.18–2.81 Å
Al ×1 at 0.1134 0.0650 0.3500; neighbours 3 S at 2.28–2.40 Å
Al ×1 at 0.4294 0.1004 0.1154; neighbours 4 S at 2.23–2.32 Å
Al ×1 at 0.4145 0.9199 0.4472; neighbours 3 S at 2.27–2.36 Å
Al ×1 at 0.8886 0.4768 0.1727; neighbours 3 S at 2.34–2.41 Å
Al ×1 at 0.2710 0.6688 0.6435; neighbours 4 S at 2.25–2.28 Å
Al ×1 at 0.0305 0.2617 0.5960; neighbours 3 S at 2.32–2.41 Å
Al ×1 at 0.8703 0.3171 0.0515; neighbours 3 S at 2.21–2.33 Å
Al ×1 at 0.2807 0.2409 0.9620; neighbours 4 S at 2.19–2.38 Å
Al ×1 at 0.0152 0.6323 0.3417; neighbours 4 S at 2.20–2.28 Å
Al ×1 at 0.6321 0.3133 0.5589; neighbours 4 S at 2.34–2.75 Å
S ×1 at 0.9847 0.5543 0.6727; neighbours 1 S at 2.10 Å, 2 Al at 2.28–2.41 Å
S ×1 at 0.1622 0.9930 0.6938; neighbours 3 Al at 2.25–2.34 Å
S ×1 at 0.5866 0.8120 0.2012; neighbours 3 Al at 2.29–2.41 Å
S ×1 at 0.6303 0.1543 0.0188; neighbours 3 Al at 2.23–2.38 Å
S ×1 at 0.0098 0.9102 0.2570; neighbours 3 Al at 2.28–2.31 Å
S ×1 at 0.7179 0.8162 0.6219; neighbours 1 S at 2.10 Å, 1 Al at 2.30 Å
S ×1 at 0.9713 0.5335 0.9711; neighbours 2 Al at 2.20 Å
S ×1 at 0.3523 0.6527 0.5226; neighbours 3 Al at 2.25–2.34 Å
S ×1 at 0.8825 0.4015 0.3004; neighbours 3 Al at 2.21–2.34 Å
S ×1 at 0.2589 0.4512 0.1548; neighbours 3 Al at 2.29–2.35 Å
S ×1 at 0.3564 0.1806 0.5271; neighbours 3 Al at 2.27–2.38 Å
S ×1 at 0.8706 0.0495 0.4513; neighbours 1 S at 2.09 Å, 2 Al at 2.40–2.75 Å
S ×1 at 0.2950 0.1597 0.8481; neighbours 1 S at 2.13 Å, 2 Al at 2.19–2.81 Å
S ×1 at 0.5396 0.3472 0.6858; neighbours 3 Al at 2.26–2.38 Å
S ×1 at 0.3799 0.4755 0.3523; neighbours 2 Al at 2.20–2.22 Å
S ×1 at 0.1982 0.0042 0.0521; neighbours 3 Al at 2.24–2.35 Å
S ×1 at 0.8091 0.7634 0.4434; neighbours 1 S at 2.09 Å, 2 Al at 2.28–2.36 Å
S ×1 at 0.5991 0.8922 0.8286; neighbours 1 S at 2.13 Å, 1 Al at 2.18 Å
Volume 119.9 Å³ per formula unit, formation energy -4.45 eV per formula unit

LiMnF3
Space group P2_1/c (No. 14), 40 atoms in the conventional cell
Cell: a = 9.951 Å, b = 9.075 Å, c = 5.631 Å, β = 105.05 °
Li ×4 at 0.4554 0.8316 0.2640; neighbours 4 F at 1.79–1.90 Å
Li ×4 at 0.0623 0.6669 0.3525; neighbours 4 F at 1.84–1.90 Å
Mn ×4 at 0.2405 0.3466 0.4420; neighbours 6 F at 2.02–2.18 Å
Mn ×4 at 0.2393 0.9624 0.4380; neighbours 6 F at 2.02–2.28 Å
F ×4 at 0.3573 0.0075 0.1804; neighbours 1 Li at 1.87 Å, 2 Mn at 2.02–2.13 Å
F ×4 at 0.3468 0.3397 0.1549; neighbours 1 Li at 1.90 Å, 3 Mn at 2.15–2.28 Å
F ×4 at 0.3901 0.6917 0.0396; neighbours 2 Li at 1.79–1.84 Å, 1 Mn at 2.02 Å
F ×4 at 0.1390 0.5134 0.2163; neighbours 1 Li at 1.85 Å, 2 Mn at 2.06 Å
F ×4 at 0.1355 0.1632 0.2343; neighbours 1 Li at 1.90 Å, 3 Mn at 2.14–2.26 Å
F ×4 at 0.1021 0.8315 0.1920; neighbours 2 Li at 1.84 Å, 1 Mn at 2.05 Å
Volume 61.4 Å³ per formula unit, formation energy -15.11 eV per formula unit

## Mixtures of solids and their lowest-energy products at 0 K

Al2S3 + 2 Tm -> 2 Al + Tm2S3   -120 ± 6 kcal/mol
CdO + Tc2O7: no products of lower energy found
ScI3 + ZnI2: no products of lower energy found
Ho2O3 + 3 H2O -> 2 HoH3O3   -16 ± 10 kcal/mol

## Solid-state reactions, energies at 0 K

2 Al2S3 + 3 ZrCl4 ⟶ 4 AlCl3 + 3 ZrS2
Formation energies (kcal/mol): Al2S3 -152.54; ZrCl4 -236.24; AlCl3 -169.86; ZrS2 -120.55.
ΔE = 4×(-169.86) + 3×(-120.55) − 2×(-152.54) − 3×(-236.24) ≈ -27 ± 13 kcal/mol

4 YN + 3 HfF4 ⟶ 4 YF3 + Hf3N4
Formation energies (kcal/mol): YN -88.9; HfF4 -463.9; YF3 -414.5; Hf3N4 -284.7.
ΔE = 4×(-414.5) + 1×(-284.7) − 4×(-88.9) − 3×(-463.9) ≈ -195 ± 18 kcal/mol

2 Li2S + ZrF4 ⟶ 4 LiF + ZrS2
Formation energies (kcal/mol): Li2S -106.9; ZrF4 -458.6; LiF -148.1; ZrS2 -120.6.
ΔE = 4×(-148.1) + 1×(-120.6) − 2×(-106.9) − 1×(-458.6) ≈ -41 ± 6 kcal/mol

2 RbBr + CaS ⟶ Rb2S + CaBr2
Formation energies (kcal/mol): RbBr -93; CaS -114; Rb2S -84; CaBr2 -161.
ΔE = 1×(-84) + 1×(-161) − 2×(-93) − 1×(-114) = 55 ± 3 kcal/mol

AlI3 + ScN ⟶ AlN + ScI3
Formation energies (kcal/mol): AlI3 -72; ScN -99; AlN -75; ScI3 -120.
ΔE = 1×(-75) + 1×(-120) − 1×(-72) − 1×(-99) = -24 ± 5 kcal/mol

2 RbF + Cs2Se ⟶ Rb2Se + 2 CsF
Formation energies (kcal/mol): RbF -133.3; Cs2Se -89.4; Rb2Se -86.4; CsF -132.7.
ΔE = 1×(-86.4) + 2×(-132.7) − 2×(-133.3) − 1×(-89.4) ≈ 4 ± 5 kcal/mol

## Al2S3O12 polymorphs (±3 kcal/mol)

A) R-3, 196.2 Å³ per formula unit, energy above the lowest 0.0 kcal/mol; a = 7.981 Å, c = 21.340 Å
   Al (0.667, 0.333, 0.190): 6 O at 1.87 Å
   Al (0.333, 0.667, 0.315): 6 O at 1.87 Å
   S (0.377, 0.046, 0.083): 4 O at 1.45 Å
   O (0.553, 0.809, 0.265): 1 S at 1.46 Å, 1 Al at 1.87 Å
   O (0.641, 0.136, 0.243): 1 S at 1.45 Å, 1 Al at 1.87 Å
   O (0.655, 0.522, 0.141): 1 S at 1.46 Å, 1 Al at 1.87 Å
   O (0.742, 0.553, 0.032): 1 S at 1.47 Å, 1 Al at 1.88 Å

B) R-3c, 202.7 Å³ per formula unit, energy above the lowest 3.5 kcal/mol; a = 8.187 Å, c = 20.951 Å
   Al (0.333, 0.667, 0.023): 6 O at 1.86 Å
   S (0.289, 0.000, 0.250): 4 O at 1.45 Å
   O (0.203, 0.030, 0.307): 1 S at 1.46 Å, 1 Al at 1.87 Å
   O (0.360, 0.500, 0.076): 1 S at 1.45 Å, 1 Al at 1.86 Å